# Relaxed crystal structures (calculated, ±0.03 eV/atom)

AgGeBiTe3
Space group P1 (No. 1), 6 atoms in the conventional cell
Cell: a = 4.325 Å, b = 6.135 Å, c = 7.357 Å, α = 113.90 °, β = 106.38 °, γ = 91.46 °
Ag ×1 at 0.0112 0.9752 0.0120; neighbours 6 Te at 2.87–3.29 Å
Ge ×1 at 0.3539 0.3166 0.6608; neighbours 4 Te at 2.78–3.08 Å
Bi ×1 at 0.6924 0.6630 0.3360; neighbours 6 Te at 2.96–3.30 Å
Te ×1 at 0.6403 0.1789 0.3316; neighbours 1 Ge at 2.86 Å, 2 Ag at 2.89–3.08 Å, 2 Bi at 2.96–3.19 Å
Te ×1 at 0.9677 0.4901 0.9738; neighbours 2 Ge at 2.81–3.08 Å, 2 Ag at 2.87–3.29 Å, 2 Bi at 3.03–3.30 Å
Te ×1 at 0.3345 0.8762 0.6857; neighbours 1 Ge at 2.78 Å, 2 Ag at 2.97–3.08 Å, 2 Bi at 3.02–3.22 Å
Volume 169.0 Å³ per formula unit, formation energy -0.090 eV/atom

Ag13Bi14I56
Space group P-1 (No. 2), 83 atoms in the conventional cell
Cell: a = 8.453 Å, b = 8.528 Å, c = 49.278 Å, α = 85.45 °, β = 85.11 °, γ = 60.36 °
Ag ×1 at 0.5000 0.5000 0.0000; neighbours 6 I at 2.82–3.33 Å
Ag ×2 at 0.7148 0.2115 0.8578; neighbours 6 I at 2.97–3.16 Å
Ag ×2 at 0.2125 0.2188 0.8575; neighbours 6 I at 2.95–3.20 Å
Ag ×2 at 0.9289 0.9283 0.7144; neighbours 6 I at 2.97–3.17 Å
Ag ×2 at 0.4288 0.9284 0.7146; neighbours 6 I at 2.97–3.17 Å
Ag ×2 at 0.8571 0.3572 0.4285; neighbours 6 I at 2.97–3.17 Å
Ag ×2 at 0.3571 0.3572 0.4285; neighbours 6 I at 2.97–3.17 Å
Bi ×1 at 0.0000 0.0000 0.0000; neighbours 6 I at 3.07–3.08 Å
Bi ×2 at 0.8617 0.3507 0.9296; neighbours 6 I at 3.02–3.16 Å
Bi ×2 at 0.7108 0.7123 0.8580; neighbours 6 I at 3.05–3.13 Å
Bi ×2 at 0.4286 0.4279 0.7146; neighbours 6 I at 3.05–3.10 Å
Bi ×2 at 0.2862 0.7851 0.6430; neighbours 6 I at 3.05–3.10 Å
Bi ×2 at 0.8572 0.8573 0.4285; neighbours 6 I at 3.05–3.09 Å
Bi ×2 at 0.5736 0.0696 0.7862; neighbours 6 I at 3.05–3.11 Å
Bi ×1 at 0.0000 0.5000 0.5000; neighbours 6 I at 3.05–3.09 Å
I ×2 at 0.6680 0.6704 0.9677; neighbours 1 Ag at 2.82 Å, 1 Bi at 3.08 Å
I ×2 at 0.6848 0.1424 0.9614; neighbours 2 Bi at 3.08–3.10 Å, 1 Ag at 3.33 Å
I ×2 at 0.5290 0.0438 0.8927; neighbours 2 Ag at 2.97 Å, 1 Bi at 3.05 Å
I ×2 at 0.1935 0.1718 0.9634; neighbours 2 Bi at 3.02–3.08 Å
I ×2 at 0.5143 0.5488 0.8945; neighbours 2 Bi at 3.05–3.16 Å, 1 Ag at 3.15 Å
I ×2 at 0.3933 0.3907 0.8233; neighbours 2 Ag at 2.95–2.98 Å, 1 Bi at 3.06 Å
I ×2 at 0.0345 0.5542 0.8962; neighbours 2 Bi at 3.08–3.11 Å, 1 Ag at 3.19 Å
I ×2 at 0.3899 0.8760 0.8200; neighbours 2 Bi at 3.08 Å, 1 Ag at 3.20 Å
I ×2 at 0.2461 0.7584 0.7496; neighbours 2 Ag at 2.97 Å, 1 Bi at 3.05 Å
I ×2 at 0.1985 0.6592 0.9667; neighbours 1 Ag at 2.82 Å, 1 Bi at 3.07 Å
I ×2 at 0.0378 0.0368 0.8918; neighbours 2 Ag at 2.97 Å, 1 Bi at 3.04 Å
I ×2 at 0.9134 0.8764 0.8202; neighbours 2 Bi at 3.08–3.13 Å, 1 Ag at 3.16 Å
I ×2 at 0.2298 0.2650 0.7521; neighbours 2 Bi at 3.09–3.11 Å, 1 Ag at 3.17 Å
I ×2 at 0.1076 0.1052 0.6802; neighbours 2 Ag at 2.97 Å, 1 Bi at 3.05 Å
I ×2 at 0.7537 0.2655 0.7521; neighbours 2 Bi at 3.09 Å, 1 Ag at 3.17 Å
I ×2 at 0.8969 0.3835 0.8226; neighbours 2 Ag at 2.96–2.98 Å, 1 Bi at 3.05 Å
I ×2 at 0.1042 0.5906 0.6770; neighbours 2 Bi at 3.09 Å, 1 Ag at 3.17 Å
I ×2 at 0.9603 0.4730 0.6066; neighbours 2 Ag at 2.97 Å, 1 Bi at 3.05 Å
I ×2 at 0.6283 0.5911 0.6770; neighbours 2 Bi at 3.09 Å, 1 Ag at 3.17 Å
I ×2 at 0.7505 0.7512 0.7489; neighbours 2 Ag at 2.97 Å, 1 Bi at 3.05 Å
I ×2 at 0.9435 0.9798 0.6090; neighbours 2 Bi at 3.09 Å, 1 Ag at 3.17 Å
I ×2 at 0.8216 0.8198 0.5372; neighbours 2 Ag at 2.97 Å, 1 Bi at 3.05 Å
I ×2 at 0.4678 0.9801 0.6090; neighbours 2 Bi at 3.09 Å, 1 Ag at 3.17 Å
I ×2 at 0.6114 0.0980 0.6794; neighbours 2 Ag at 2.97 Å, 1 Bi at 3.05 Å
I ×2 at 0.8181 0.3053 0.5340; neighbours 2 Bi at 3.09 Å, 1 Ag at 3.17 Å
I ×2 at 0.6745 0.1874 0.4636; neighbours 2 Ag at 2.97 Å, 1 Bi at 3.05 Å
I ×2 at 0.3425 0.3056 0.5340; neighbours 2 Bi at 3.09 Å, 1 Ag at 3.17 Å
I ×2 at 0.4643 0.4657 0.6058; neighbours 2 Ag at 2.97 Å, 1 Bi at 3.05 Å
Volume 3073.4 Å³ per formula unit, formation energy -0.349 eV/atom